Crystal structures (computed, ±0.05 eV/atom)

Li6EuB3O9
Space group P2_1/c (No. 14), 76 atoms in the conventional cell
Cell: a = 7.201 Å, b = 16.368 Å, c = 6.659 Å, β = 105.44 °
Li ×4 at 0.8065 0.0345 0.4444; neighbours 5 O at 1.91–2.36 Å
Li ×4 at 0.3611 0.4488 0.4214; neighbours 4 O at 1.88–2.22 Å
Li ×4 at 0.9532 0.5296 0.3292; neighbours 4 O at 1.89–2.07 Å
Li ×4 at 0.2131 0.2944 0.3673; neighbours 5 O at 1.95–2.31 Å
Li ×4 at 0.9418 0.2040 0.4518; neighbours 5 O at 1.99–2.19 Å
Li ×4 at 0.4290 0.0031 0.3245; neighbours 4 O at 1.85–1.93 Å
Eu ×4 at 0.5802 0.3104 0.1524; neighbours 8 O at 2.33–2.54 Å
B ×4 at 0.2115 0.1195 0.4978; neighbours 3 O at 1.36–1.39 Å
B ×4 at 0.9421 0.3861 0.3123; neighbours 3 O at 1.37–1.39 Å
B ×4 at 0.5839 0.1344 0.1620; neighbours 3 O at 1.35–1.39 Å
O ×4 at 0.5858 0.0520 0.1767; neighbours 1 B at 1.35 Å, 4 Li at 1.86–2.07 Å
O ×4 at 0.9262 0.3031 0.2747; neighbours 1 B at 1.38 Å, 3 Li at 1.99–2.19 Å, 1 Eu at 2.41 Å
O ×4 at 0.6547 0.1840 0.3332; neighbours 1 B at 1.38 Å, 1 Li at 2.03 Å, 2 Eu at 2.33–2.38 Å
O ×4 at 0.7787 0.4326 0.2296; neighbours 1 B at 1.39 Å, 3 Li at 1.85–2.03 Å, 1 Eu at 2.43 Å
O ×4 at 0.9654 0.5870 0.0873; neighbours 1 B at 1.36 Å, 4 Li at 1.89–2.36 Å
O ×4 at 0.1071 0.4233 0.4248; neighbours 1 B at 1.37 Å, 4 Li at 1.88–2.31 Å
O ×4 at 0.6225 0.5728 0.9635; neighbours 1 B at 1.38 Å, 3 Li at 1.91–2.22 Å, 1 Eu at 2.40 Å
O ×4 at 0.5013 0.3271 0.4738; neighbours 1 B at 1.39 Å, 2 Li at 2.08–2.22 Å, 2 Eu at 2.37–2.54 Å
O ×4 at 0.7637 0.7988 0.4453; neighbours 1 B at 1.39 Å, 3 Li at 1.95–2.13 Å, 1 Eu at 2.39 Å
Volume 189.1 Å³ per formula unit, formation energy -2.709 eV/atom

---

Na3Eu9B8O27
Space group P-62m (No. 189), 47 atoms in the conventional cell
Cell: a = 8.633 Å, c = 8.258 Å
Na ×3 at 0.3359 0.3359 0.5000; neighbours 10 O at 2.35–3.03 Å
Eu ×6 at 0.6504 0.6504 0.7363; neighbours 9 O at 2.32–2.62 Å
Eu ×3 at 0.2799 0.2799 0.0000; neighbours 8 O at 2.32–2.56 Å
B ×2 at 0.0000 0.0000 0.7135; neighbours 3 O at 1.37 Å
B ×2 at 0.6667 0.3333 0.5000; neighbours 3 O at 1.39 Å
B ×4 at 0.6667 0.3333 0.8264; neighbours 3 O at 1.36 Å
O ×12 at 0.6654 0.1752 0.8187; neighbours 1 B at 1.36 Å, 3 Eu at 2.34–2.59 Å, 1 Na at 3.03 Å
O ×6 at 0.8214 0.3219 0.5000; neighbours 1 B at 1.39 Å, 2 Na at 2.41–2.56 Å, 2 Eu at 2.42 Å
O ×3 at 0.7434 0.7434 0.0000; neighbours 4 Eu at 2.32 Å
O ×6 at 0.1591 0.1591 0.7163; neighbours 1 B at 1.37 Å, 1 Na at 2.35 Å, 3 Eu at 2.56–2.62 Å
Volume 533.0 Å³ per formula unit, formation energy -3.119 eV/atom

---

Na2Eu2B2O7
Space group P2_1/c (No. 14), 52 atoms in the conventional cell
Cell: a = 10.644 Å, b = 6.304 Å, c = 10.286 Å, β = 117.79 °
Na ×4 at 0.6095 0.7276 0.0475; neighbours 7 O at 2.33–3.00 Å
Na ×4 at 0.5233 0.0592 0.2602; neighbours 6 O at 2.32–2.60 Å
Eu ×4 at 0.0181 0.0408 0.3195; neighbours 8 O at 2.28–2.50 Å
Eu ×4 at 0.8130 0.4185 0.4100; neighbours 9 O at 2.28–3.13 Å
B ×4 at 0.6806 0.2526 0.0789; neighbours 3 O at 1.37–1.41 Å
B ×4 at 0.2108 0.3484 0.1497; neighbours 3 O at 1.35–1.39 Å
O ×4 at 0.1537 0.2430 0.2291; neighbours 1 B at 1.39 Å, 3 Eu at 2.41–2.61 Å, 1 Na at 2.50 Å
O ×4 at 0.8490 0.0409 0.4128; neighbours 1 B at 1.38 Å, 3 Eu at 2.40–2.49 Å
O ×4 at 0.6253 0.3525 0.1588; neighbours 1 B at 1.37 Å, 1 Eu at 2.45 Å, 4 Na at 2.46–2.60 Å
O ×4 at 0.0264 0.3777 0.4030; neighbours 4 Eu at 2.28–2.35 Å
O ×4 at 0.8287 0.2378 0.1348; neighbours 1 B at 1.41 Å, 4 Eu at 2.38–3.13 Å
O ×4 at 0.6819 0.7578 0.3660; neighbours 1 B at 1.35 Å, 4 Na at 2.32–3.00 Å, 1 Eu at 2.48 Å
O ×4 at 0.6004 0.3332 0.4425; neighbours 1 B at 1.37 Å, 4 Na at 2.36–2.96 Å, 1 Eu at 2.50 Å
Volume 152.7 Å³ per formula unit, formation energy -2.944 eV/atom

---

NdEuB12
Space group Fm-3m (No. 225), 56 atoms in the conventional cell
Cell: a = 8.261 Å
Nd ×4 at 0.0000 0.0000 0.0000; neighbours 24 B at 3.04 Å, 6 Eu at 4.13 Å
Eu ×4 at 0.5000 0.0000 0.0000; neighbours 24 B at 3.04 Å, 6 Nd at 4.13 Å
B ×48 at 0.6003 0.7500 0.7500; neighbours 5 B at 1.66–1.75 Å, 2 Eu at 3.04 Å, 2 Nd at 3.04 Å
Volume 140.9 Å³ per formula unit, formation energy -0.523 eV/atom
Same arrangement of atoms: SmThB12, LaSmB12, LaCeB12, LaTmB12

---

Eu3Ni7B2
Space group P-6m2 (No. 187), 12 atoms in the conventional cell
Cell: a = 5.241 Å, c = 7.230 Å
Eu ×1 at 0.3333 0.6667 0.0000; neighbours 15 Ni at 3.03–3.47 Å, 5 Eu at 3.03–3.62 Å
Eu ×1 at 0.3333 0.6667 0.5000; neighbours 12 Ni at 2.95 Å, 6 B at 3.03 Å, 8 Eu at 3.62–4.71 Å
Eu ×1 at 0.6667 0.3333 0.0000; neighbours 9 Ni at 2.75–3.03 Å, 9 Eu at 3.03–4.71 Å
Ni ×6 at 0.3225 0.1612 0.6863; neighbours 2 B at 1.99–2.06 Å, 6 Ni at 2.53–2.71 Å, 5 Eu at 2.75–3.47 Å
Ni ×1 at 0.0000 0.0000 0.0000; neighbours 6 Ni at 2.70 Å, 6 Eu at 3.03 Å
B ×1 at 0.6667 0.3333 0.5000; neighbours 6 Ni at 2.06 Å, 3 Eu at 3.03 Å
B ×1 at 0.0000 0.0000 0.5000; neighbours 6 Ni at 1.99 Å, 3 Eu at 3.03 Å
Volume 172.0 Å³ per formula unit, formation energy -0.187 eV/atom
Same arrangement of atoms: Yb3Ni7B2

---

EuB3O6
Space group C2/c (No. 15), 40 atoms in the conventional cell
Cell: a = 9.665 Å, b = 7.986 Å, c = 6.258 Å, β = 126.22 °
Eu ×4 at 0.0000 0.8015 0.2500; neighbours 10 O at 2.33–2.73 Å
B ×4 at 0.0000 0.7802 0.7500; neighbours 4 O at 1.44–1.48 Å
B ×8 at 0.2247 0.5648 0.0858; neighbours 3 O at 1.33–1.41 Å
O ×8 at 0.1051 0.8908 0.7086; neighbours 2 B at 1.41–1.48 Å, 2 Eu at 2.52–2.73 Å
O ×8 at 0.2003 0.4081 0.0008; neighbours 1 B at 1.33 Å, 2 Eu at 2.33–2.49 Å
O ×8 at 0.1015 0.3121 0.4952; neighbours 2 B at 1.38–1.44 Å, 1 Eu at 2.48 Å
Volume 97.4 Å³ per formula unit, formation energy -2.982 eV/atom

---

EuB2O4
Space group Pbcn (No. 60), 28 atoms in the conventional cell
Cell: a = 12.029 Å, b = 4.324 Å, c = 6.529 Å
Eu ×4 at 0.0000 0.2597 0.2500; neighbours 8 O at 2.51–2.72 Å
B ×8 at 0.1945 0.8297 0.1266; neighbours 3 O at 1.33–1.41 Å
O ×8 at 0.0911 0.7342 0.0959; neighbours 1 B at 1.33 Å, 3 Eu at 2.51–2.72 Å
O ×8 at 0.2106 0.1502 0.1469; neighbours 2 B at 1.39–1.41 Å, 1 Eu at 2.66 Å
Volume 84.9 Å³ per formula unit, formation energy -3.013 eV/atom

---

EuBO3
Space group Ama2 (No. 40), 20 atoms in the conventional cell
Cell: a = 8.720 Å, b = 6.631 Å, c = 4.223 Å
Eu ×4 at 0.5000 0.5000 0.5441; neighbours 8 O at 2.27–2.72 Å
B ×4 at 0.2500 0.3653 0.1303; neighbours 3 O at 1.37–1.39 Å
O ×8 at 0.3936 0.3308 0.0011; neighbours 1 B at 1.39 Å, 3 Eu at 2.39–2.72 Å
O ×4 at 0.2500 0.4407 0.4317; neighbours 1 B at 1.37 Å, 2 Eu at 2.27 Å
Volume 61.0 Å³ per formula unit, formation energy -3.158 eV/atom